# Crystal structures (computed, machine-learned potential, ±5 kJ/mol per atom)

KVO3
Space group Pbcm (No. 57), 20 atoms in the conventional cell
Cell: a = 5.153 Å, b = 10.595 Å, c = 5.658 Å
K ×4 at 0.0622 0.8943 0.7500
V ×4 at 0.4750 0.1600 0.7500
O ×4 at 0.3970 0.5186 0.7500
O ×4 at 0.8450 0.6489 0.7500
O ×4 at 0.5904 0.2500 0.0000
Volume 77.2 Å³ per formula unit, formation energy -1179 kJ/mol

K2CS3O
Space group P2_1/c (No. 14), 28 atoms in the conventional cell
Cell: a = 6.482 Å, b = 15.885 Å, c = 8.811 Å, β = 132.31 °
K ×4 at 0.4634 0.7938 0.3958
K ×4 at 0.6388 0.0590 0.3075
C ×4 at 0.1175 0.8721 0.9012
S ×4 at 0.9658 0.7803 0.8845
S ×4 at 0.4703 0.6168 0.5768
S ×4 at 0.8777 0.9455 0.7199
O ×4 at 0.8110 0.2137 0.4631
Volume 167.7 Å³ per formula unit, formation energy -554 kJ/mol

AgInH2P2O8
Space group P2_1/c (No. 14), 56 atoms in the conventional cell
Cell: a = 6.608 Å, b = 14.456 Å, c = 6.639 Å, β = 95.37 °
In ×4 at 0.7678 0.3928 0.6245
Ag ×4 at 0.2086 0.0712 0.4836
P ×4 at 0.7279 0.1539 0.6219
P ×4 at 0.7516 0.6176 0.5036
H ×4 at 0.4562 0.2374 0.5921
H ×4 at 0.9451 0.7183 0.6930
O ×4 at 0.7382 0.5382 0.6528
O ×4 at 0.0928 0.4009 0.6470
O ×4 at 0.4534 0.3578 0.6082
O ×4 at 0.8003 0.4022 0.9470
O ×4 at 0.7606 0.4047 0.3101
O ×4 at 0.8338 0.2470 0.6500
O ×4 at 0.4941 0.1726 0.5691
O ×4 at 0.8077 0.7086 0.6268
Volume 157.9 Å³ per formula unit, formation energy -2620 kJ/mol

NaAlTiSiS2O12
Space group Cc (No. 9), 216 atoms in the conventional cell
Cell: a = 14.611 Å, b = 8.428 Å, c = 21.600 Å, β = 90.03 °
Na ×4 at 0.0036 0.0111 0.4981
Na ×4 at 0.1695 0.5106 0.1651
Na ×4 at 0.3414 0.9960 0.8311
Ti ×4 at 0.0074 0.0122 0.6435
Ti ×4 at 0.1535 0.4999 0.3101
Ti ×4 at 0.3312 0.0029 0.9767
Al ×4 at 0.4948 0.4973 0.3552
Al ×4 at 0.1622 0.5181 0.0218
Al ×4 at 0.3361 0.0054 0.6884
Si ×4 at 0.4920 0.7876 0.7524
Si ×4 at 0.0202 0.3416 0.4188
Si ×4 at 0.1955 0.8492 0.0868
S ×4 at 0.3575 0.3530 0.7517
S ×4 at 0.1461 0.8614 0.7505
S ×4 at 0.1626 0.7826 0.4175
S ×4 at 0.3103 0.3606 0.4184
S ×4 at 0.3292 0.2916 0.0821
S ×4 at 0.4796 0.8604 0.0837
O ×4 at 0.0129 0.1791 0.6901
O ×4 at 0.4041 0.4163 0.6973
O ×4 at 0.0926 0.8765 0.6930
O ×4 at 0.4851 0.3228 0.3111
O ×4 at 0.0959 0.0843 0.3042
O ×4 at 0.4060 0.6130 0.3093
O ×4 at 0.1751 0.6938 0.3596
O ×4 at 0.0679 0.4212 0.3558
O ×4 at 0.2577 0.4005 0.3634
O ×4 at 0.1611 0.3190 0.9717
O ×4 at 0.2690 0.5820 0.9755
O ×4 at 0.0810 0.6135 0.9764
O ×4 at 0.3461 0.2027 0.0244
O ×4 at 0.2429 0.9276 0.0249
O ×4 at 0.4281 0.9038 0.0278
O ×4 at 0.3229 0.8099 0.6360
O ×4 at 0.4415 0.0675 0.6395
O ×4 at 0.2559 0.1097 0.6450
O ×4 at 0.4081 0.5989 0.5872
O ×4 at 0.4778 0.3130 0.5872
O ×4 at 0.0949 0.0588 0.5884
O ×4 at 0.0789 0.8761 0.4152
O ×4 at 0.0124 0.1559 0.4084
O ×4 at 0.4022 0.4283 0.4154
O ×4 at 0.0849 0.6012 0.2537
O ×4 at 0.1670 0.3105 0.2547
O ×4 at 0.2656 0.5773 0.2533
O ×4 at 0.2454 0.3836 0.0766
O ×4 at 0.1800 0.6641 0.0798
O ×4 at 0.0742 0.4149 0.0780
O ×4 at 0.2426 0.1099 0.9196
O ×4 at 0.3186 0.8148 0.9192
O ×4 at 0.4204 0.0727 0.9213
O ×4 at 0.4044 0.8943 0.7411
O ×4 at 0.3520 0.1795 0.7474
O ×4 at 0.2322 0.9473 0.7468
Volume 221.7 Å³ per formula unit, formation energy -4234 kJ/mol